Crystal structures (computed, machine-learned potential, ±5 kJ/mol per atom)

AgCrZrS4
Space group Cm (No. 8), 14 atoms in the conventional cell
Cell: a = 14.041 Å, b = 3.591 Å, c = 6.096 Å, β = 115.46 °
Zr ×2; neighbours 6 S at 2.51–2.58 Å
Cr ×2; neighbours 6 S at 2.42–2.47 Å
Ag ×2; neighbours 6 S at 2.62–2.80 Å
S ×2; neighbours 1 Cr at 2.47 Å, 2 Zr at 2.51 Å, 1 Ag at 2.74 Å
S ×2; neighbours 2 Cr at 2.43 Å, 1 Zr at 2.52 Å, 1 Ag at 2.62 Å
S ×2; neighbours 2 Cr at 2.44 Å, 1 Zr at 2.57 Å, 2 Ag at 2.70 Å
S ×2; neighbours 1 Cr at 2.42 Å, 2 Zr at 2.58 Å, 2 Ag at 2.80 Å
Volume 138.8 Å³ per formula unit, formation energy -740 kJ/mol

CuMoO4
Space group P2_1/c (No. 14), 48 atoms in the conventional cell
Cell: a = 8.265 Å, b = 9.394 Å, c = 9.834 Å, β = 125.96 °
Cu ×4; neighbours 5 O at 1.90–2.39 Å
Cu ×4; neighbours 5 O at 1.92–2.35 Å
Mo ×4; neighbours 4 O at 1.73–1.84 Å
Mo ×4; neighbours 5 O at 1.71–2.51 Å
O ×4; neighbours 1 Mo at 1.76 Å, 1 Cu at 1.92 Å
O ×4; neighbours 1 Mo at 1.74 Å, 1 Cu at 1.90 Å
O ×4; neighbours 2 Mo at 1.73–2.51 Å, 1 Cu at 2.39 Å
O ×4; neighbours 1 Mo at 1.89 Å, 3 Cu at 1.97–2.35 Å
O ×4; neighbours 1 Mo at 1.84 Å, 2 Cu at 1.93 Å
O ×4; neighbours 1 Mo at 1.78 Å, 1 Cu at 1.92 Å
O ×4; neighbours 1 Mo at 1.71 Å
O ×4; neighbours 1 Mo at 1.76 Å, 1 Cu at 1.92 Å
Volume 77.3 Å³ per formula unit, formation energy -920 kJ/mol

Sr2CN2Cl2
Space group C2/m (No. 12), 14 atoms in the conventional cell
Cell: a = 9.580 Å, b = 4.235 Å, c = 7.224 Å, β = 98.11 °
Sr ×4; neighbours 3 N at 2.59–2.62 Å, 4 Cl at 2.99 Å
C ×2; neighbours 2 N at 1.23 Å
N ×4; neighbours 1 C at 1.23 Å, 3 Sr at 2.59–2.62 Å
Cl ×4; neighbours 4 Sr at 2.99 Å
Volume 145.1 Å³ per formula unit, formation energy -1209 kJ/mol

C2H7ClN4O5
Space group P2_1/c (No. 14), 76 atoms in the conventional cell
Cell: a = 7.987 Å, b = 9.580 Å, c = 9.530 Å, β = 106.06 °
H ×4; neighbours 1 N at 1.01 Å
H ×4; neighbours 1 N at 1.02 Å
H ×4; neighbours 1 N at 1.01 Å
H ×4; neighbours 1 N at 1.01 Å
H ×4; neighbours 1 N at 1.01 Å
H ×4; neighbours 1 N at 1.01 Å
H ×4; neighbours 1 N at 1.01 Å
C ×4; neighbours 3 N at 1.32–1.36 Å
C ×4; neighbours 1 O at 1.23 Å, 2 N at 1.33–1.39 Å
N ×4; neighbours 1 H at 1.02 Å, 2 C at 1.36–1.39 Å
N ×4; neighbours 2 H at 1.01 Å, 1 C at 1.32 Å
N ×4; neighbours 2 H at 1.01 Å, 1 C at 1.33 Å
N ×4; neighbours 2 H at 1.01 Å, 1 C at 1.32 Å
Cl ×4; neighbours 4 O at 1.43–1.46 Å
O ×4; neighbours 1 Cl at 1.44 Å
O ×4; neighbours 1 Cl at 1.44 Å
O ×4; neighbours 1 C at 1.23 Å
O ×4; neighbours 1 Cl at 1.46 Å
O ×4; neighbours 1 Cl at 1.43 Å
Volume 175.2 Å³ per formula unit, formation energy -669 kJ/mol


Crystal structures (±0.03 eV per atom)

LiBa4Ta3O12
Space group P6_3mc (No. 186), 40 atoms in the conventional cell
Cell: a = 5.767 Å, c = 19.043 Å
Ba ×2 at 0.0000 0.0000 0.5029; neighbours 12 O at 2.79–2.90 Å
Ba ×2 at 0.6667 0.3333 0.6445; neighbours 12 O at 2.76–3.26 Å
Ba ×2 at 0.6667 0.3333 0.8696; neighbours 12 O at 2.75–2.94 Å
Ba ×2 at 0.3333 0.6667 0.7478; neighbours 12 O at 2.89–2.99 Å
Li ×2 at 0.0000 0.0000 0.6656; neighbours 6 O at 1.95–2.37 Å
Ta ×2 at 0.0000 0.0000 0.8092; neighbours 6 O at 1.88–2.15 Å
Ta ×2 at 0.6667 0.3333 0.0664; neighbours 6 O at 1.88–2.14 Å
Ta ×2 at 0.6667 0.3333 0.4394; neighbours 6 O at 1.98–2.01 Å
O ×6 at 0.6798 0.8399 0.2575; neighbours 1 Ta at 1.88 Å, 1 Li at 2.37 Å, 4 Ba at 2.75–2.89 Å
O ×6 at 0.8310 0.6621 0.3789; neighbours 2 Ta at 2.01–2.15 Å, 4 Ba at 2.89–2.99 Å
O ×6 at 0.8271 0.6543 0.1183; neighbours 1 Ta at 1.88 Å, 1 Li at 1.95 Å, 4 Ba at 2.79–2.94 Å
O ×6 at 0.5010 0.0020 0.4968; neighbours 2 Ta at 1.98–2.14 Å, 4 Ba at 2.89–3.26 Å
Volume 274.3 Å³ per formula unit, formation energy −66.01 eV per formula unit

ScMnGaS4
Space group Pnma (No. 62), 28 atoms in the conventional cell
Cell: a = 12.784 Å, b = 7.358 Å, c = 6.077 Å
Sc ×4 at 0.7334 0.2500 0.4972; neighbours 6 S at 2.53–2.63 Å
Mn ×4 at 0.0000 0.0000 0.5000; neighbours 6 S at 2.53–2.65 Å
Ga ×4 at 0.9106 0.2500 0.0746; neighbours 4 S at 2.22–2.30 Å
S ×4 at 0.9083 0.2500 0.7095; neighbours 1 Ga at 2.22 Å, 2 Mn at 2.53 Å, 1 Sc at 2.58 Å
S ×4 at 0.5705 0.2500 0.2599; neighbours 1 Ga at 2.28 Å, 1 Sc at 2.53 Å, 2 Mn at 2.59 Å
S ×8 at 0.8304 0.0111 0.2492; neighbours 1 Ga at 2.30 Å, 2 Sc at 2.59–2.63 Å, 1 Mn at 2.65 Å
Volume 142.9 Å³ per formula unit, formation energy −10.09 eV per formula unit